Crystal structures (computed, from a machine-learned potential, ±0.05 eV per atom)

TbAg2Al
Space group Fm-3m (No. 225), 16 atoms in the conventional cell
Cell: a = 6.782 Å
Tb ×4 at 0.5000 0.5000 0.5000; neighbours 8 Ag at 2.94 Å, 6 Al at 3.39 Å, 12 Tb at 4.80 Å
Al ×4 at 0.0000 0.0000 0.0000; neighbours 8 Ag at 2.94 Å, 6 Tb at 3.39 Å
Ag ×8 at 0.7500 0.7500 0.2500; neighbours 4 Al at 2.94 Å, 4 Tb at 2.94 Å, 6 Ag at 3.39 Å
Volume 78.0 Å³ per formula unit, formation energy -1.23 eV per formula unit

RbCu2VS4
Space group Ama2 (No. 40), 32 atoms in the conventional cell
Cell: a = 7.308 Å, b = 18.074 Å, c = 5.386 Å
Rb ×4 at 0.7500 0.6818 0.8549; neighbours 11 S at 3.32–4.18 Å
V ×4 at 0.7500 0.8909 0.6028; neighbours 4 S at 2.15–2.22 Å
Cu ×4 at 0.0000 0.0000 0.6254; neighbours 4 S at 2.28 Å
Cu ×4 at 0.2500 0.6067 0.6020; neighbours 4 S at 2.29 Å
S ×8 at 0.4950 0.6096 0.3370; neighbours 1 V at 2.19 Å, 2 Cu at 2.28 Å, 3 Rb at 3.45–4.18 Å
S ×4 at 0.7500 0.9923 0.3688; neighbours 1 V at 2.22 Å, 3 Cu at 2.29 Å, 1 Rb at 3.43 Å
S ×4 at 0.7500 0.7945 0.3680; neighbours 1 V at 2.15 Å, 1 Cu at 2.29 Å, 4 Rb at 3.32–3.68 Å
Volume 177.8 Å³ per formula unit, formation energy -7.38 eV per formula unit

BaCaO3
Space group Cm (No. 8), 10 atoms in the conventional cell
Cell: a = 6.697 Å, b = 6.125 Å, c = 4.347 Å, β = 101.27 °
Ba ×2 at 0.4616 0.5000 0.0663; neighbours 9 O at 2.60–3.22 Å
Ca ×2 at 0.9895 0.5000 0.5183; neighbours 6 O at 2.22–2.31 Å
O ×2 at 0.0705 0.5000 0.0462; neighbours 2 Ca at 2.22–2.25 Å, 3 Ba at 2.60–3.15 Å
O ×4 at 0.2384 0.7419 0.4355; neighbours 2 Ca at 2.28–2.31 Å, 3 Ba at 2.71–3.22 Å
Volume 87.4 Å³ per formula unit, formation energy -10.50 eV per formula unit

SrCaTi2O6
Space group Cc (No. 9), 40 atoms in the conventional cell
Cell: a = 7.753 Å, b = 7.684 Å, c = 7.715 Å, β = 90.06 °
Sr ×4 at 0.4985 0.5086 0.7503; neighbours 12 O at 2.52–3.16 Å
Ca ×4 at 0.4877 0.0116 0.7533; neighbours 12 O at 2.35–3.12 Å
Ti ×4 at 0.7395 0.2469 0.5016; neighbours 6 O at 1.85–2.10 Å
Ti ×4 at 0.7408 0.7536 0.5049; neighbours 6 O at 1.85–2.10 Å
O ×4 at 0.7863 0.0004 0.4979; neighbours 2 Ti at 1.93 Å, 2 Sr at 2.52–2.55 Å, 2 Ca at 2.99–3.04 Å
O ×4 at 0.2285 0.0004 0.4977; neighbours 2 Ti at 1.95 Å, 2 Sr at 2.61–2.64 Å, 2 Ca at 2.76–2.82 Å
O ×4 at 0.5057 0.7841 0.5362; neighbours 2 Ti at 1.85–2.10 Å, 2 Ca at 2.42–2.69 Å, 2 Sr at 2.69–3.15 Å
O ×4 at 0.5056 0.2179 0.4616; neighbours 2 Ti at 1.85–2.10 Å, 2 Ca at 2.39–2.76 Å, 2 Sr at 2.66–3.16 Å
O ×4 at 0.7156 0.2420 0.7482; neighbours 2 Ti at 1.91–1.99 Å, 2 Ca at 2.50–2.96 Å, 2 Sr at 2.65–2.83 Å
O ×4 at 0.2909 0.7559 0.2483; neighbours 2 Ti at 1.92–2.00 Å, 2 Ca at 2.35–3.12 Å, 2 Sr at 2.59–2.90 Å
Volume 114.9 Å³ per formula unit, formation energy -34.53 eV per formula unit